Isostructural Li2L, L = O, S and Se, Fm-3m (No. 225) (computed, ±0.03 eV/atom)

compound  a (Å)  volume per formula unit (Å³)  formation energy from the elements (eV/atom)
Li2O      4.561  23.7                          -2.076
Li2S      5.656  45.2                          -1.545
Li2Se     5.940  52.4                          -1.453


Isostructural Li2MSiO4, M = Cr, Mn, Fe, Co and Ni, Pnma (No. 62) (±0.03 eV per atom)

compound,a (Å),b (Å),c (Å),volume per formula unit (Å³),M–O distance (Å),formation energy (eV per formula unit)
Li2CrSiO4,10.273,6.488,4.912,81.8,2.00,-20.31
Li2MnSiO4,10.666,6.294,4.981,83.6,2.04,-21.54
Li2FeSiO4,10.571,6.252,4.946,81.7,1.98,-20.16
Li2CoSiO4,10.720,6.128,4.928,80.9,1.98,-19.86
Li2NiSiO4,10.520,6.258,4.843,79.7,1.96,-19.43


Isostructural Li2J2Si3, J = La, Ce, Pr, Nd and Sm, Cmcm (No. 63) (±1.2 kcal/mol per atom)

compound,a (Å),b (Å),c (Å),volume per formula unit (Å³),J–Li distance (Å),formation energy from the elements (kcal/mol)
Li2La2Si3,4.481,18.760,6.866,144.3,3.14,-106
Li2Ce2Si3,4.406,18.486,6.779,138.0,3.10,-106
Li2Pr2Si3,4.385,18.460,6.782,137.2,3.09,-107
Li2Nd2Si3,4.358,18.376,6.754,135.2,3.08,-107
Li2Sm2Si3,4.312,18.222,6.716,131.9,3.05,-105


Isostructural Li2CeA, A = Al, Ga and Tl, Fm-3m (No. 225) (±5 kJ/mol per atom)

compound,a (Å),energy of formation (kJ/mol)
Li2CeAl,6.870,-75
Li2CeGa,6.762,-111
Li2CeTl,6.955,-126